# Relaxed crystal structures (calculated, from a machine-learned potential, ±1.2 kcal/mol per atom)

### La2H9B5C4O15
Space group Cc (No. 9), 140 atoms in the conventional cell
Cell: a = 10.707 Å, b = 19.974 Å, c = 6.461 Å, β = 90.65 °
La ×4 at 0.8837 0.7349 0.3342
La ×4 at 0.6182 0.5686 0.1636
B ×4 at 0.7109 0.7017 0.8197
B ×4 at 0.5982 0.5969 0.7097
B ×4 at 0.6171 0.6939 0.4719
B ×4 at 0.9427 0.7296 0.8663
B ×4 at 0.6204 0.7580 0.1302
H ×4 at 0.0397 0.5788 0.5678
H ×4 at 0.9240 0.5741 0.7617
H ×4 at 0.4774 0.9999 0.6419
H ×4 at 0.1569 0.5855 0.2278
H ×4 at 0.1618 0.6663 0.1069
H ×4 at 0.1634 0.5928 0.9550
H ×4 at 0.7249 0.8499 0.1428
H ×4 at 0.8135 0.9374 0.9594
H ×4 at 0.8338 0.9551 0.1851
C ×4 at 0.8520 0.5591 0.4612
C ×4 at 0.3347 0.6127 0.1080
C ×4 at 0.9563 0.5526 0.6164
C ×4 at 0.1943 0.6149 0.1011
O ×4 at 0.8299 0.7085 0.9322
O ×4 at 0.6718 0.6317 0.8504
O ×4 at 0.7233 0.7141 0.5992
O ×4 at 0.5501 0.5390 0.7762
O ×4 at 0.5805 0.6238 0.5145
O ×4 at 0.0091 0.7631 0.0163
O ×4 at 0.6482 0.6967 0.2525
O ×4 at 0.4915 0.7831 0.1772
O ×4 at 0.7157 0.8051 0.2013
O ×4 at 0.6174 0.7462 0.9107
O ×4 at 0.7627 0.5176 0.4650
O ×4 at 0.8526 0.6059 0.3281
O ×4 at 0.3866 0.5669 0.2124
O ×4 at 0.4000 0.6548 0.0105
O ×4 at 0.7740 0.9336 0.0939
Volume 345.4 Å³ per formula unit, formation energy -1589 kcal/mol

### LiFe2O2F3
Space group C2 (No. 5), 32 atoms in the conventional cell
Cell: a = 10.445 Å, b = 4.987 Å, c = 6.975 Å, β = 110.76 °
Li ×4 at 0.9746 0.9038 0.7605
Fe ×4 at 0.8018 0.5206 0.8788
Fe ×4 at 0.8102 0.4882 0.3839
O ×4 at 0.7951 0.3419 0.1119
O ×4 at 0.8049 0.6862 0.6169
F ×2 at 0.0000 0.3702 0.5000
F ×4 at 0.8758 0.8333 0.2947
F ×4 at 0.8729 0.1887 0.7849
F ×2 at 0.0000 0.6710 0.0000
Volume 84.9 Å³ per formula unit, formation energy -430 kcal/mol

### WP4O12
Space group C2/m (No. 12), 68 atoms in the conventional cell
Cell: a = 17.225 Å, b = 12.541 Å, c = 5.258 Å, β = 103.92 °
P ×8 at 0.4206 0.2197 0.8309
P ×8 at 0.1880 0.8813 0.4597
W ×4 at 0.7500 0.2500 0.0000
O ×8 at 0.3628 0.7797 0.0119
O ×4 at 0.5000 0.7267 0.0000
O ×8 at 0.2148 0.8748 0.7534
O ×8 at 0.4297 0.1251 0.6863
O ×8 at 0.3930 0.6770 0.6390
O ×4 at 0.1626 0.0000 0.3862
O ×8 at 0.7512 0.1536 0.6832
Volume 275.6 Å³ per formula unit, formation energy -861 kcal/mol

### FeZrP3O12
Space group Pna2_1 (No. 33), 68 atoms in the conventional cell
Cell: a = 8.472 Å, b = 8.396 Å, c = 11.761 Å
Zr ×4 at 0.0191 0.9952 0.3777
Fe ×4 at 0.4662 0.9999 0.6117
P ×4 at 0.7347 0.7709 0.5220
P ×4 at 0.8479 0.8189 0.1316
P ×4 at 0.5999 0.8927 0.8437
O ×4 at 0.1587 0.8027 0.4188
O ×4 at 0.3016 0.8554 0.6063
O ×4 at 0.3635 0.8644 0.1224
O ×4 at 0.0790 0.7863 0.8460
O ×4 at 0.6039 0.8362 0.6016
O ×4 at 0.8519 0.8961 0.4867
O ×4 at 0.5501 0.9752 0.9547
O ×4 at 0.9078 0.8991 0.0266
O ×4 at 0.6645 0.8305 0.1379
O ×4 at 0.7665 0.9323 0.8077
O ×4 at 0.9221 0.8859 0.2386
O ×4 at 0.4708 0.9726 0.7663
Volume 209.1 Å³ per formula unit, formation energy -922 kcal/mol

### KCuBi2S4
Space group Cmc2_1 (No. 36), 32 atoms in the conventional cell
Cell: a = 4.006 Å, b = 13.710 Å, c = 14.217 Å
K ×4 at 0.5000 0.1127 0.0063
Cu ×4 at 0.5000 0.1475 0.4796
Bi ×4 at 0.5000 0.3442 0.7935
Bi ×4 at 0.5000 0.3868 0.1766
S ×4 at 0.0000 0.4828 0.7249
S ×4 at 0.0000 0.0667 0.4990
S ×4 at 0.0000 0.2308 0.8634
S ×4 at 0.5000 0.2544 0.6310
Volume 195.2 Å³ per formula unit, formation energy -104 kcal/mol

### Cs4Zn3F10
Space group Cmce (No. 64), 68 atoms in the conventional cell
Cell: a = 6.138 Å, b = 14.407 Å, c = 13.709 Å
Cs ×8 at 0.5000 0.2429 0.1092
Cs ×8 at 0.0000 0.0442 0.1389
Zn ×8 at 0.0000 0.3782 0.1557
Zn ×4 at 0.0000 0.5000 0.0000
F ×16 at 0.7150 0.1001 0.9621
F ×8 at 0.5000 0.0253 0.1448
F ×8 at 0.0000 0.2449 0.1489
F ×8 at 0.7500 0.3872 0.2500
Volume 303.1 Å³ per formula unit, formation energy -1123 kcal/mol

### HoTeClO3
Space group Pnma (No. 62), 24 atoms in the conventional cell
Cell: a = 7.273 Å, b = 6.956 Å, c = 9.030 Å
Ho ×4 at 0.0946 0.2500 0.0384
Te ×4 at 0.3164 0.7500 0.1316
Cl ×4 at 0.4318 0.2500 0.1875
O ×4 at 0.2441 0.2500 0.8293
O ×8 at 0.1454 0.5669 0.0657
Volume 114.2 Å³ per formula unit, formation energy -331 kcal/mol

### CeRu2
Space group Fd-3m (No. 227), 24 atoms in the conventional cell, origin choice 2
Cell: a = 7.520 Å
Ce ×8 at 0.6250 0.6250 0.1250
Ru ×16 at 0.2500 0.7500 0.0000
Volume 53.2 Å³ per formula unit, formation energy -18 kcal/mol
Same arrangement of atoms: HoFe2, CaAl2, NbCr2, YCu2